## Crystal structures (computed, from a machine-learned potential, ±6 kJ/mol per atom)

### CsMg6B
Space group Cm (No. 8), 16 atoms in the conventional cell
Cell: a = 12.235 Å, b = 10.616 Å, c = 3.303 Å, β = 105.37 °
Cs ×2 at 0.1235 0.0000 0.6088; neighbours 2 Cs at 3.30 Å, 13 Mg at 3.65–4.46 Å
Mg ×4 at 0.3911 0.2477 0.3954; neighbours 9 Mg at 3.14–3.43 Å, 3 Cs at 3.83–4.46 Å
Mg ×4 at 0.6330 0.1577 0.1326; neighbours 2 B at 2.40 Å, 9 Mg at 2.90–3.43 Å, 2 Cs at 3.97–4.01 Å
Mg ×2 at 0.4326 0.0000 0.9386; neighbours 2 B at 2.48 Å, 8 Mg at 2.90–3.30 Å, 1 Cs at 3.65 Å
Mg ×2 at 0.8062 0.0000 0.8053; neighbours 1 B at 2.55 Å, 10 Mg at 3.11–3.31 Å, 2 Cs at 4.08–4.10 Å
B ×2 at 0.5897 0.0000 0.5909; neighbours 7 Mg at 2.40–2.55 Å
Volume 206.8 Å³ per formula unit, formation energy 227 kJ/mol

### URh2Ge2
Space group P4/nmm (No. 129), 10 atoms in the conventional cell, origin choice 2
Cell: a = 4.164 Å, c = 9.945 Å
U ×2 at 0.2500 0.2500 0.2537; neighbours 9 Rh at 3.17–3.72 Å, 9 Ge at 3.18–3.84 Å, 4 U at 4.16 Å
Ge ×2 at 0.2500 0.7500 0.5000; neighbours 4 Rh at 2.44 Å, 4 U at 3.22 Å
Ge ×2 at 0.2500 0.2500 0.8671; neighbours 5 Rh at 2.39–2.47 Å, 5 U at 3.18–3.84 Å
Rh ×2 at 0.2500 0.7500 0.0000; neighbours 4 Ge at 2.47 Å, 4 Rh at 2.94 Å, 4 U at 3.27 Å
Rh ×2 at 0.2500 0.2500 0.6273; neighbours 5 Ge at 2.39–2.44 Å, 5 U at 3.17–3.72 Å
Volume 86.2 Å³ per formula unit, formation energy -350 kJ/mol

### K6HgS4
Space group P6_3mc (No. 186), 22 atoms in the conventional cell
Cell: a = 9.917 Å, c = 7.588 Å
K ×6 at 0.7022 0.8511 0.7955; neighbours 4 S at 3.07–3.19 Å
K ×6 at 0.0552 0.5276 0.1225; neighbours 6 S at 3.19–3.73 Å
Hg ×2 at 0.3333 0.6667 0.4997; neighbours 4 S at 2.59–2.61 Å
S ×6 at 0.3797 0.1899 0.8968; neighbours 1 Hg at 2.59 Å, 7 K at 3.07–3.45 Å
S ×2 at 0.3333 0.6667 0.8435; neighbours 1 Hg at 2.61 Å, 9 K at 3.19–3.73 Å
Volume 323.1 Å³ per formula unit, formation energy -1234 kJ/mol

### Na3ScSiGeP2O12
Space group Cc (No. 9), 240 atoms in the conventional cell
Cell: a = 15.125 Å, b = 8.667 Å, c = 21.562 Å, β = 90.99 °
Na ×4 at 0.0062 0.0221 0.5047; neighbours 6 O at 2.39–2.60 Å
Na ×4 at 0.3276 0.9971 0.8284; neighbours 6 O at 2.34–2.60 Å
Na ×4 at 0.1655 0.3588 0.1710; neighbours 5 O at 2.24–2.58 Å
Na ×4 at 0.0035 0.6307 0.2397; neighbours 7 O at 2.31–2.50 Å
Na ×4 at 0.3103 0.6858 0.2367; neighbours 7 O at 2.38–2.80 Å
Na ×4 at 0.3271 0.6574 0.5708; neighbours 7 O at 2.21–2.89 Å
Na ×4 at 0.1651 0.2267 0.6187; neighbours 6 O at 2.24–3.03 Å
Na ×4 at 0.3510 0.6726 0.9209; neighbours 8 O at 2.27–2.90 Å
Na ×4 at 0.1678 0.1329 0.9171; neighbours 8 O at 2.32–2.83 Å
Sc ×4 at 0.0015 0.0084 0.3610; neighbours 6 O at 1.97–2.18 Å
Sc ×4 at 0.3290 0.9957 0.6837; neighbours 6 O at 1.96–2.14 Å
Sc ×4 at 0.1650 0.4943 0.0219; neighbours 6 O at 1.96–2.10 Å
Si ×4 at 0.1410 0.8557 0.2558; neighbours 4 O at 1.57–1.67 Å
Si ×4 at 0.3435 0.2968 0.5808; neighbours 4 O at 1.60–1.66 Å
Si ×4 at 0.3116 0.3367 0.9188; neighbours 4 O at 1.58–1.66 Å
Ge ×4 at 0.4992 0.4976 0.6503; neighbours 6 O at 1.82–2.03 Å
Ge ×4 at 0.3375 0.9898 0.9751; neighbours 6 O at 1.83–2.03 Å
Ge ×4 at 0.1657 0.5129 0.3142; neighbours 6 O at 1.83–2.01 Å
P ×4 at 0.3530 0.3680 0.2539; neighbours 4 O at 1.51–1.57 Å
P ×4 at 0.0071 0.2879 0.2503; neighbours 4 O at 1.49–1.56 Å
P ×4 at 0.1810 0.8786 0.5759; neighbours 4 O at 1.51–1.55 Å
P ×4 at 0.4753 0.8535 0.5840; neighbours 4 O at 1.50–1.56 Å
P ×4 at 0.0171 0.3687 0.9123; neighbours 4 O at 1.48–1.56 Å
P ×4 at 0.1729 0.7791 0.9182; neighbours 4 O at 1.49–1.56 Å
O ×4 at 0.4021 0.3912 0.3147; neighbours 1 P at 1.51 Å, 1 Sc at 2.06 Å, 1 Na at 2.49 Å
O ×4 at 0.4906 0.6896 0.3058; neighbours 1 P at 1.49 Å, 1 Sc at 1.97 Å
O ×4 at 0.1054 0.9149 0.3197; neighbours 1 Si at 1.57 Å, 1 Sc at 1.99 Å, 1 Na at 2.33 Å
O ×4 at 0.0670 0.1256 0.6980; neighbours 1 Si at 1.67 Å, 1 Ge at 1.82 Å, 2 Na at 2.44–2.49 Å
O ×4 at 0.0297 0.8123 0.6925; neighbours 1 P at 1.56 Å, 1 Ge at 1.90 Å, 1 Na at 2.58 Å
O ×4 at 0.3950 0.5376 0.6997; neighbours 1 P at 1.57 Å, 1 Ge at 1.95 Å, 1 Na at 2.46 Å
O ×4 at 0.2495 0.8590 0.6287; neighbours 1 P at 1.53 Å, 1 Sc at 2.05 Å, 2 Na at 2.46 Å
O ×4 at 0.3155 0.1876 0.6368; neighbours 1 Si at 1.60 Å, 1 Sc at 1.96 Å, 2 Na at 2.33–2.42 Å
O ×4 at 0.4427 0.9303 0.6418; neighbours 1 P at 1.50 Å, 1 Sc at 2.04 Å, 1 Na at 2.35 Å
O ×4 at 0.4124 0.1142 0.0275; neighbours 1 P at 1.56 Å, 1 Ge at 1.92 Å, 1 Na at 2.55 Å
O ×4 at 0.3544 0.8087 0.0169; neighbours 1 Si at 1.66 Å, 1 Ge at 1.83 Å, 1 Na at 2.38 Å
O ×4 at 0.2265 0.0513 0.0186; neighbours 1 P at 1.55 Å, 1 Ge at 2.01 Å, 1 Na at 2.45 Å
O ×4 at 0.0663 0.4485 0.9629; neighbours 1 P at 1.48 Å, 1 Sc at 1.98 Å
O ×4 at 0.1843 0.6952 0.9782; neighbours 1 P at 1.49 Å, 1 Sc at 2.00 Å, 1 Na at 2.83 Å
O ×4 at 0.2567 0.3788 0.9782; neighbours 1 Si at 1.58 Å, 1 Sc at 1.96 Å, 2 Na at 2.27–2.83 Å
O ×4 at 0.2491 0.6269 0.3562; neighbours 1 Si at 1.66 Å, 1 Ge at 1.83 Å, 2 Na at 2.76–2.80 Å
O ×4 at 0.1772 0.3321 0.3619; neighbours 1 P at 1.55 Å, 1 Ge at 1.88 Å, 1 Na at 2.90 Å
O ×4 at 0.0572 0.5859 0.3487; neighbours 1 P at 1.56 Å, 1 Ge at 1.92 Å, 1 Na at 2.50 Å
O ×4 at 0.4036 0.5722 0.4210; neighbours 1 Si at 1.60 Å, 1 Sc at 2.06 Å, 2 Na at 2.27–2.40 Å
O ×4 at 0.0908 0.1203 0.4195; neighbours 1 P at 1.52 Å, 1 Sc at 2.07 Å, 2 Na at 2.41–2.49 Å
O ×4 at 0.0175 0.8074 0.4208; neighbours 1 P at 1.54 Å, 1 Sc at 2.18 Å, 3 Na at 2.34–2.60 Å
O ×4 at 0.1051 0.9886 0.5940; neighbours 1 P at 1.55 Å, 1 Ge at 2.03 Å, 2 Na at 2.31–2.43 Å
O ×4 at 0.4375 0.3902 0.5916; neighbours 1 Si at 1.65 Å, 1 Ge at 1.82 Å, 2 Na at 2.44–2.89 Å
O ×4 at 0.4699 0.6746 0.5928; neighbours 1 P at 1.56 Å, 1 Ge at 2.02 Å, 3 Na at 2.21–3.03 Å
O ×4 at 0.2358 0.0716 0.7417; neighbours 1 Si at 1.60 Å, 1 Sc at 2.01 Å, 2 Na at 2.39 Å
O ×4 at 0.4242 0.1131 0.7414; neighbours 1 P at 1.53 Å, 1 Sc at 2.14 Å, 3 Na at 2.43–2.60 Å
O ×4 at 0.3527 0.8038 0.7409; neighbours 1 P at 1.51 Å, 1 Sc at 2.10 Å, 2 Na at 2.35–2.56 Å
O ×4 at 0.4193 0.9204 0.9122; neighbours 1 P at 1.55 Å, 1 Ge at 1.95 Å, 2 Na at 2.35–2.39 Å
O ×4 at 0.2553 0.8861 0.9126; neighbours 1 P at 1.56 Å, 1 Ge at 2.03 Å, 3 Na at 2.34–2.52 Å
O ×4 at 0.3213 0.1482 0.9199; neighbours 1 Si at 1.64 Å, 1 Ge at 1.83 Å, 2 Na at 2.32–2.37 Å
O ×4 at 0.0709 0.6030 0.0760; neighbours 1 P at 1.51 Å, 1 Sc at 2.08 Å, 1 Na at 2.24 Å
O ×4 at 0.2649 0.5756 0.0797; neighbours 1 Si at 1.62 Å, 1 Sc at 2.07 Å, 2 Na at 2.24–2.44 Å
O ×4 at 0.1434 0.2815 0.0662; neighbours 1 P at 1.51 Å, 1 Sc at 2.10 Å, 2 Na at 2.37–2.83 Å
O ×4 at 0.2577 0.4319 0.2568; neighbours 1 P at 1.55 Å, 1 Ge at 2.01 Å, 2 Na at 2.38 Å
O ×4 at 0.0880 0.3958 0.2573; neighbours 1 P at 1.54 Å, 1 Ge at 1.97 Å, 2 Na at 2.24–2.43 Å
O ×4 at 0.1537 0.6653 0.2543; neighbours 1 Si at 1.66 Å, 1 Ge at 1.85 Å, 2 Na at 2.31–2.41 Å
Volume 235.5 Å³ per formula unit, formation energy -5207 kJ/mol

### La3Ge3Br2
Space group C2/m (No. 12), 32 atoms in the conventional cell
Cell: a = 18.539 Å, b = 4.299 Å, c = 10.860 Å, β = 97.87 °
La ×4 at 0.9692 0.5000 0.6697; neighbours 1 Br at 3.11 Å, 8 Ge at 3.16–3.25 Å
La ×4 at 0.6780 0.0000 0.6461; neighbours 4 Br at 3.00–3.14 Å, 4 Ge at 3.07–3.13 Å
La ×4 at 0.6125 0.0000 0.9877; neighbours 6 Ge at 3.10–3.39 Å, 3 Br at 3.16–3.32 Å
Ge ×4 at 0.9322 0.0000 0.4575; neighbours 2 Ge at 2.55 Å, 6 La at 3.07–3.25 Å
Ge ×4 at 0.9765 0.0000 0.8839; neighbours 2 Ge at 2.55–2.58 Å, 6 La at 3.15–3.39 Å
Ge ×4 at 0.5934 0.5000 0.7796; neighbours 2 Ge at 2.55–2.58 Å, 6 La at 3.10–3.25 Å
Br ×4 at 0.7251 0.5000 0.1090; neighbours 4 La at 3.00–3.32 Å
Br ×4 at 0.7997 0.5000 0.6297; neighbours 4 La at 3.08–3.14 Å
Volume 214.4 Å³ per formula unit, formation energy -1072 kJ/mol

### Sr2MgMo2O8
Space group P1 (No. 1), 13 atoms in the conventional cell
Cell: a = 5.398 Å, b = 5.581 Å, c = 6.856 Å, α = 107.23 °, β = 111.06 °, γ = 95.11 °
Sr ×1 at 0.3825 0.6361 0.2698; neighbours 8 O at 2.43–2.96 Å
Sr ×1 at 0.6621 0.3810 0.7776; neighbours 8 O at 2.46–3.06 Å
Mg ×1 at 0.3032 0.0798 0.1429; neighbours 6 O at 2.00–2.24 Å
Mo ×1 at 0.8917 0.1464 0.3186; neighbours 6 O at 1.83–2.68 Å
Mo ×1 at 0.1268 0.8619 0.6896; neighbours 5 O at 1.81–2.47 Å
O ×1 at 0.3472 0.1787 0.8978; neighbours 1 Mo at 1.87 Å, 1 Mg at 2.00 Å, 2 Sr at 2.46–2.96 Å
O ×1 at 0.6601 0.3453 0.3929; neighbours 1 Mo at 1.85 Å, 1 Mg at 2.11 Å, 2 Sr at 2.43–2.58 Å
O ×1 at 0.2157 0.0242 0.4169; neighbours 2 Mo at 1.90–2.47 Å, 1 Mg at 2.19 Å, 2 Sr at 2.50–2.80 Å
O ×1 at 0.0601 0.7518 0.9047; neighbours 1 Mo at 1.89 Å, 1 Mg at 2.00 Å, 2 Sr at 2.54–2.78 Å
O ×1 at 0.9945 0.2717 0.1268; neighbours 1 Mo at 1.88 Å, 1 Mg at 2.05 Å, 2 Sr at 2.46–2.70 Å
O ×1 at 0.8125 0.9648 0.5551; neighbours 2 Mo at 1.85–2.29 Å, 2 Sr at 2.54–2.74 Å
O ×1 at 0.2577 0.5906 0.5772; neighbours 2 Mo at 1.81–2.68 Å, 2 Sr at 2.50–2.70 Å
O ×1 at 0.6260 0.8630 0.1154; neighbours 1 Mo at 1.83 Å, 1 Mg at 2.24 Å, 2 Sr at 2.44–3.06 Å
Volume 179.6 Å³ per formula unit, formation energy -3134 kJ/mol

### CaF2
Space group P4/mmm (No. 123), 3 atoms in the conventional cell
Cell: a = 3.687 Å, c = 2.974 Å
Ca ×1 at 0.5000 0.5000 0.5000; neighbours 8 F at 2.37 Å
F ×2 at 0.5000 0.0000 0.0000; neighbours 4 Ca at 2.37 Å
Volume 40.4 Å³ per formula unit, formation energy -1157 kJ/mol

### CaAl2Si6O16
Space group P1 (No. 1), 25 atoms in the conventional cell
Cell: a = 4.817 Å, b = 8.297 Å, c = 8.628 Å, α = 90.31 °, β = 90.04 °, γ = 90.55 °
Ca ×1 at 0.1428 0.9793 0.5088; neighbours 7 O at 2.28–2.83 Å
Al ×1 at 0.3678 0.6813 0.3277; neighbours 4 O at 1.70–1.78 Å
Al ×1 at 0.1708 0.8101 0.8292; neighbours 4 O at 1.68–1.78 Å
Si ×1 at 0.1331 0.1942 0.8241; neighbours 4 O at 1.59–1.65 Å
Si ×1 at 0.3813 0.3086 0.3319; neighbours 4 O at 1.56–1.66 Å
Si ×1 at 0.6151 0.3234 0.6510; neighbours 4 O at 1.59–1.65 Å
Si ×1 at 0.8776 0.1763 0.1583; neighbours 4 O at 1.59–1.65 Å
Si ×1 at 0.6518 0.6931 0.6457; neighbours 4 O at 1.58–1.64 Å
Si ×1 at 0.8644 0.8113 0.1580; neighbours 4 O at 1.57–1.65 Å
O ×1 at 0.0250 0.7771 0.0027; neighbours 1 Si at 1.57 Å, 1 Al at 1.68 Å
O ×1 at 0.4971 0.7768 0.4987; neighbours 1 Si at 1.63 Å, 1 Al at 1.78 Å, 1 Ca at 2.41 Å
O ×1 at 0.6324 0.2960 0.2089; neighbours 2 Si at 1.61 Å
O ×1 at 0.8882 0.2185 0.6934; neighbours 2 Si at 1.63–1.65 Å, 1 Ca at 2.83 Å
O ×1 at 0.7496 0.9987 0.1593; neighbours 2 Si at 1.59–1.65 Å
O ×1 at 0.7051 0.5019 0.6054; neighbours 2 Si at 1.59–1.64 Å
O ×1 at 0.2429 0.0169 0.7893; neighbours 1 Si at 1.59 Å, 1 Al at 1.78 Å, 1 Ca at 2.49 Å
O ×1 at 0.2672 0.4831 0.3541; neighbours 1 Si at 1.56 Å, 1 Al at 1.73 Å
O ×1 at 0.1268 0.1817 0.2893; neighbours 2 Si at 1.65 Å, 1 Ca at 2.54 Å
O ×1 at 0.3858 0.3185 0.7872; neighbours 2 Si at 1.61 Å
O ×1 at 0.4827 0.2284 0.4984; neighbours 2 Si at 1.65 Å, 1 Ca at 2.63 Å
O ×1 at 0.0103 0.2281 0.9943; neighbours 2 Si at 1.61 Å
O ×1 at 0.9479 0.7827 0.6671; neighbours 1 Si at 1.61 Å, 1 Al at 1.78 Å, 1 Ca at 2.32 Å
O ×1 at 0.6094 0.6941 0.1849; neighbours 1 Si at 1.58 Å, 1 Al at 1.70 Å
O ×1 at 0.4680 0.7049 0.7970; neighbours 1 Si at 1.58 Å, 1 Al at 1.71 Å
O ×1 at 0.0819 0.8080 0.3035; neighbours 1 Si at 1.63 Å, 1 Al at 1.75 Å, 1 Ca at 2.28 Å
Volume 344.8 Å³ per formula unit, formation energy -7848 kJ/mol